Mixtures of solids and their lowest-energy products at 0 K (computed, machine-learned potential)

RhF3 + HfF4: no products of lower energy found
P2Se5 + MnSe ⟶ 2 Se + PSe + MnPSe3   -69 ± 30 kJ/mol
10 GeSe + 10 Ce2Se3 ⟶ 9 Ge + 2 Ce10Se19 + GeSe2   -86 ± 150 kJ/mol
XeF6 + NiF2: no products of lower energy found
HCl + TaCl5: no products of lower energy found
3 SnS + 2 Pm ⟶ 3 Sn + Pm2S3   -831 ± 30 kJ/mol